# Mixtures of solids and their lowest-energy products at 0 K (computed, machine-learned potential)

SrBr2 + NbBr5: no products of lower energy found

TcO2 + WO3: no products of lower energy found

AsF5 + PdF4: no products of lower energy found

IrF4 + 4 K ⟶ Ir + 4 KF
Formation energies (kcal/mol): IrF4 -160.0; K 0.0; Ir 0.0; KF -135.8.
ΔE = 1×(0.0) + 4×(-135.8) − 1×(-160.0) − 4×(0.0) ≈ -383 ± 4 kcal/mol

Nd2O3 + La: no products of lower energy found

ZnF2 + 2 AuF3 ⟶ ZnAu2F8
Formation energies (kcal/mol): ZnF2 -185; AuF3 -88; ZnAu2F8 -372.
ΔE = 1×(-372) − 1×(-185) − 2×(-88) = -11 ± 1.8 kcal/mol

ZnBr2 + ScBr3: no products of lower energy found

NiF2 + 2 Li ⟶ Ni + 2 LiF
Formation energies (kcal/mol): NiF2 -157.74; Li 0.00; Ni 0.00; LiF -148.15.
ΔE = 1×(0.00) + 2×(-148.15) − 1×(-157.74) − 2×(0.00) ≈ -139 ± 2 kcal/mol

3 GeSe2 + 4 Lu ⟶ 3 Ge + 2 Lu2Se3
Formation energies (kcal/mol): GeSe2 -22; Lu 0; Ge 0; Lu2Se3 -244.
ΔE = 3×(0) + 2×(-244) − 3×(-22) − 4×(0) = -422 ± 11 kcal/mol

LaCl3 + PCl3: no products of lower energy found

---

SbF3 + DyF3: no products of lower energy found
PdSe2 + USe3: no products of lower energy found
Rb2O + Cs2O: no products of lower energy found

---

ErF3 + RhF3: no products of lower energy found
LiBr + Ti: no products of lower energy found
ReCl4 + WCl6: no products of lower energy found

---

ZnSe + Cr: no products of lower energy found
CuCl2 + ReCl4: no products of lower energy found

---

Mn3N2 + LuN: no products of lower energy found
CoS + 2 K ⟶ Co + K2S   -280 ± 13 kJ/mol
SnSe + MoSe2: no products of lower energy found
Ac2O3 + Tb2O3: no products of lower energy found

---

GeS2 + 2 Mn = Ge + 2 MnS   -310 ± 16 kJ/mol
Al2O3 + Bi: no products of lower energy found
FeS + Gd2S3: no products of lower energy found
Ce2Se3 + ReSe2: no products of lower energy found
Ag2Te + BeTe: no products of lower energy found
CaBr2 + Cd: no products of lower energy found